Relaxed crystal structures (calculated, machine-learned potential, ±0.05 eV per atom)

### Nd2H16S3O20
Space group C2/c (No. 15), 164 atoms in the conventional cell
Cell: a = 13.545 Å, b = 6.819 Å, c = 18.259 Å, β = 102.80 °
Nd ×8 at 0.3303 0.0268 0.1060; neighbours 8 O at 2.37–2.54 Å
H ×8 at 0.2687 0.0269 0.2554; neighbours 1 O at 0.98 Å
H ×8 at 0.1660 0.9711 0.1995; neighbours 1 O at 0.97 Å
H ×8 at 0.0532 0.3947 0.1506; neighbours 1 O at 0.98 Å
H ×8 at 0.4933 0.7022 0.1608; neighbours 1 O at 0.97 Å
H ×8 at 0.1368 0.8601 0.0148; neighbours 1 O at 0.97 Å
H ×8 at 0.1167 0.0856 0.0067; neighbours 1 O at 0.97 Å
H ×8 at 0.4951 0.3251 0.1051; neighbours 1 O at 0.98 Å
H ×8 at 0.0139 0.6773 0.0446; neighbours 1 O at 0.97 Å
S ×4 at 0.0000 0.8297 0.2500; neighbours 4 O at 1.47 Å
S ×8 at 0.2132 0.5335 0.0888; neighbours 4 O at 1.46–1.50 Å
O ×8 at 0.2367 0.0051 0.2027; neighbours 2 H at 0.97 Å, 1 Nd at 2.40 Å
O ×8 at 0.4858 0.8365 0.1423; neighbours 2 H at 0.97 Å, 1 Nd at 2.44 Å
O ×8 at 0.1506 0.9846 0.0408; neighbours 2 H at 0.97 Å, 1 Nd at 2.48 Å
O ×8 at 0.4605 0.2416 0.0634; neighbours 2 H at 0.97 Å, 1 Nd at 2.54 Å
O ×8 at 0.0853 0.7059 0.2868; neighbours 1 S at 1.47 Å, 1 Nd at 2.37 Å
O ×8 at 0.0318 0.9532 0.1929; neighbours 1 S at 1.48 Å
O ×8 at 0.1390 0.5876 0.0179; neighbours 1 S at 1.50 Å, 1 Nd at 2.51 Å
O ×8 at 0.1613 0.5314 0.1507; neighbours 1 S at 1.46 Å
O ×8 at 0.2956 0.6780 0.1028; neighbours 1 S at 1.47 Å, 1 Nd at 2.42 Å
O ×8 at 0.2536 0.3400 0.0761; neighbours 1 S at 1.47 Å, 1 Nd at 2.38 Å
Volume 411.1 Å³ per formula unit, formation energy -68.39 eV per formula unit

### Cs2NaPrI6
Space group Fm-3m (No. 225), 40 atoms in the conventional cell
Cell: a = 12.217 Å
Cs ×8 at 0.7500 0.2500 0.7500; neighbours 12 I at 4.32 Å
Na ×4 at 0.0000 0.5000 0.5000; neighbours 6 I at 3.05 Å
Pr ×4 at 0.5000 0.5000 0.5000; neighbours 6 I at 3.06 Å
I ×24 at 0.7507 0.0000 0.0000; neighbours 1 Na at 3.05 Å, 1 Pr at 3.06 Å, 4 Cs at 4.32 Å
Volume 455.9 Å³ per formula unit, formation energy -16.79 eV per formula unit
Same arrangement of atoms: Cs2RbSbBr6, Rb2KLuCl6, Cs2HgAsBr6, Cs2HgYCl6

### TiI2O7
Space group Cmc2_1 (No. 36), 40 atoms in the conventional cell
Cell: a = 10.173 Å, b = 8.191 Å, c = 7.226 Å
Ti ×4 at 0.5000 0.4921 0.9376; neighbours 6 O at 1.72–2.10 Å
I ×8 at 0.7444 0.8144 0.2102; neighbours 3 O at 1.77–1.84 Å
O ×4 at 0.5000 0.4240 0.7128; neighbours 2 Ti at 1.72–2.10 Å
O ×8 at 0.3633 0.3354 0.4013; neighbours 1 I at 1.84 Å, 1 Ti at 2.00 Å
O ×8 at 0.3621 0.3316 0.0182; neighbours 1 I at 1.84 Å, 1 Ti at 2.01 Å
O ×8 at 0.6730 0.0121 0.2089; neighbours 1 I at 1.77 Å
Volume 150.5 Å³ per formula unit, formation energy -11.78 eV per formula unit

### Pm3Y
Space group Pm-3m (No. 221), 4 atoms in the conventional cell
Cell: a = 5.070 Å
Pm ×3 at 0.0000 0.5000 0.5000; neighbours 8 Pm at 3.59 Å, 4 Y at 3.59 Å
Y ×1 at 0.0000 0.0000 0.0000; neighbours 12 Pm at 3.59 Å
Volume 130.3 Å³ per formula unit, formation energy 0.17 eV per formula unit
Same arrangement of atoms: Ni3Sn, Rb3Gd, Eu3Th, CuPb3

### RbK2TlBr6
Space group Fm-3m (No. 225), 40 atoms in the conventional cell
Cell: a = 11.627 Å
K ×8 at 0.2500 0.7500 0.7500; neighbours 12 Br at 4.12 Å
Rb ×4 at 0.0000 0.5000 0.5000; neighbours 6 Br at 3.13 Å
Tl ×4 at 0.0000 0.0000 0.5000; neighbours 6 Br at 2.69 Å
Br ×24 at 0.7311 0.0000 0.0000; neighbours 1 Tl at 2.69 Å, 1 Rb at 3.13 Å, 4 K at 4.12 Å
Volume 392.9 Å³ per formula unit, formation energy -13.06 eV per formula unit
Same arrangement of atoms: Cs2AgInCl6, Sr2AlTaO6, Cs2LiPrF6, Eu2ZrWO6

### ZnSn3P2S4O24
Space group P1 (No. 1), 102 atoms in the conventional cell
Cell: a = 8.327 Å, b = 8.359 Å, c = 22.195 Å, α = 89.62 °, β = 89.91 °, γ = 60.18 °
Zn: neighbours 6 O at 1.93–2.21 Å
Sn: neighbours 6 O at 1.95–2.11 Å
P: neighbours 4 O at 1.48–1.55 Å
S: neighbours 4 O at 1.42–1.51 Å
O: neighbours 0 to 1 S at 1.42–1.51 Å, 0 to 1 Zn at 1.93–2.21 Å, 0 to 1 Sn at 1.95–2.11 Å, 0 to 1 P at 1.48–1.55 Å
Volume 446.7 Å³ per formula unit, formation energy -62.84 eV per formula unit

### Y2Ni15B9
Space group Cmce (No. 64), 208 atoms in the conventional cell
Cell: a = 15.805 Å, b = 11.598 Å, c = 11.232 Å
Y ×8 at 0.0000 0.2615 0.9604; neighbours 14 Ni at 2.71–3.06 Å, 5 B at 3.15–3.42 Å
Y ×8 at 0.7500 0.4409 0.7500; neighbours 16 Ni at 2.78–3.23 Å, 8 B at 2.78–3.41 Å
Ni ×4 at 0.0000 0.5000 0.0000; neighbours 6 B at 2.36–2.47 Å, 8 Ni at 2.61–2.72 Å, 2 Y at 2.80 Å
Ni ×4 at 0.0000 0.5000 0.5000; neighbours 4 B at 2.00–2.15 Å, 8 Ni at 2.55–2.57 Å, 2 Y at 3.06 Å
Ni ×8 at 0.0000 0.2353 0.7120; neighbours 4 B at 2.06–2.59 Å, 8 Ni at 2.56–2.71 Å, 2 Y at 2.81–2.83 Å
Ni ×8 at 0.2500 0.6802 0.7500; neighbours 4 B at 2.02–2.07 Å, 8 Ni at 2.51–2.83 Å, 2 Y at 2.78–3.02 Å
Ni ×16 at 0.4030 0.5881 0.8405; neighbours 4 B at 2.15–2.24 Å, 10 Ni at 2.51–3.07 Å, 2 Y at 2.87–3.13 Å
Ni ×16 at 0.8931 0.3652 0.5969; neighbours 4 B at 1.96–2.16 Å, 8 Ni at 2.44–2.98 Å, 2 Y at 2.71–2.97 Å
Ni ×16 at 0.3837 0.6098 0.6199; neighbours 5 B at 2.07–2.16 Å, 8 Ni at 2.51–2.98 Å, 2 Y at 2.97–3.23 Å
Ni ×16 at 0.8300 0.2763 0.9151; neighbours 4 B at 2.03–2.16 Å, 7 Ni at 2.38–2.80 Å, 2 Y at 2.74–2.95 Å
Ni ×16 at 0.9211 0.4102 0.8057; neighbours 4 B at 1.98–2.13 Å, 7 Ni at 2.44–2.72 Å, 2 Y at 2.75–2.80 Å
Ni ×16 at 0.2374 0.6009 0.5303; neighbours 5 B at 2.02–2.58 Å, 7 Ni at 2.38–2.66 Å, 2 Y at 3.09–3.19 Å
B ×8 at 0.8641 0.5000 0.5000; neighbours 7 Ni at 1.96–2.15 Å, 2 Y at 3.41 Å
B ×8 at 0.0000 0.4555 0.6721; neighbours 1 B at 1.86 Å, 8 Ni at 2.00–2.59 Å
B ×8 at 0.0000 0.0582 0.7009; neighbours 1 B at 1.86 Å, 8 Ni at 2.06–2.36 Å, 1 Y at 3.42 Å
B ×16 at 0.8702 0.2509 0.7435; neighbours 1 B at 1.94 Å, 7 Ni at 2.05–2.24 Å, 2 Y at 2.91–3.19 Å
B ×16 at 0.8533 0.4450 0.9499; neighbours 1 B at 1.70 Å, 7 Ni at 1.98–2.58 Å, 2 Y at 2.78–3.15 Å
B ×16 at 0.8007 0.2494 0.6009; neighbours 1 B at 1.94 Å, 7 Ni at 1.98–2.36 Å, 1 Y at 2.89 Å
Volume 257.4 Å³ per formula unit, formation energy -10.38 eV per formula unit

### Mg2Mn3O8
Space group P6_3mc (No. 186), 26 atoms in the conventional cell
Cell: a = 5.728 Å, c = 9.236 Å
Mg ×2 at 0.3333 0.6667 0.5241; neighbours 6 O at 2.05–2.09 Å
Mg ×2 at 0.3333 0.6667 0.9211; neighbours 4 O at 1.91–1.99 Å
Mn ×6 at 0.8361 0.1639 0.7456; neighbours 6 O at 1.86–1.96 Å, 2 Mn at 2.82 Å
O ×6 at 0.1592 0.3185 0.6437; neighbours 2 Mn at 1.86 Å, 1 Mg at 2.05 Å
O ×6 at 0.4817 0.9633 0.3638; neighbours 2 Mg at 1.91–2.09 Å, 2 Mn at 1.93 Å
O ×2 at 0.0000 0.0000 0.8521; neighbours 3 Mn at 1.90 Å
O ×2 at 0.6667 0.3333 0.6368; neighbours 3 Mn at 1.96 Å, 1 Mg at 1.99 Å
Volume 131.2 Å³ per formula unit, formation energy -29.38 eV per formula unit
Same arrangement of atoms: Zn2Ti3O8, Zn2Mn3O8, Mg2Ti3O8